Crystal structures of MgV2O6 (calculated, from a machine-learned potential, ±6 kJ/mol)

1) Amm2, 133.5 Å³ per formula unit, energy above the lowest 455.7 kJ/mol; a = 5.537 Å, b = 5.078 Å, c = 9.498 Å
   Mg: 5 O at 1.91–2.07 Å
   V: 5 O at 1.72–1.89 Å, 2 V at 2.82 Å
   O: 0 to 2 V at 1.72–1.89 Å, 0 to 1 Mg at 1.91–2.07 Å
2) C2/m, 100.3 Å³ per formula unit, energy above the lowest 0.0 kJ/mol; a = 9.245 Å, b = 3.465 Å, c = 6.729 Å, β = 111.5 °
   Mg: 6 O at 2.02–2.18 Å
   V: 6 O at 1.66–2.70 Å
   O: 1 to 3 V at 1.66–2.70 Å, 0 to 2 Mg at 2.02–2.18 Å
3) Amm2, 132.3 Å³ per formula unit, energy above the lowest 68.2 kJ/mol; a = 5.140 Å, b = 5.422 Å, c = 9.496 Å
   Mg: 5 O at 1.97–2.02 Å
   V: 5 O at 1.58–1.88 Å, 2 V at 2.82 Å
   O: 1 to 2 V at 1.58–1.88 Å, 0 to 1 Mg at 1.97–2.02 Å
4) Pbcn, 90.1 Å³ per formula unit, energy above the lowest 4.0 kJ/mol; a = 13.516 Å, b = 5.538 Å, c = 4.813 Å
   Mg: 6 O at 2.03–2.16 Å
   V: 6 O at 1.67–2.21 Å
   O: 1 to 3 V at 1.67–2.21 Å, 0 to 2 Mg at 2.03–2.16 Å
5) P1, 106.7 Å³ per formula unit, energy above the lowest 66.2 kJ/mol; a = 4.913 Å, b = 5.412 Å, c = 8.200 Å, α = 87.6 °, β = 89.4 °, γ = 78.4 °
   Mg: 5 to 6 O at 1.99–2.46 Å
   V: 4 to 6 O at 1.62–2.55 Å
   O: 1 to 2 V at 1.62–2.55 Å, 0 to 1 Mg at 1.99–2.46 Å
6) C2/m, 100.5 Å³ per formula unit, energy above the lowest 0.0 kJ/mol; a = 9.244 Å, b = 3.465 Å, c = 6.734 Å, β = 111.3 °
   Mg: 6 O at 2.02–2.18 Å
   V: 6 O at 1.66–2.71 Å
   O: 1 to 3 V at 1.66–2.71 Å, 0 to 2 Mg at 2.02–2.18 Å

---

Crystal structures of MgV2S4 (±7 meV/atom)

1) P-3m1, 112.8 Å³ per formula unit, energy above the lowest 125 meV/atom; a = 3.268 Å, c = 12.197 Å
   Mg (0.000, 0.000, 0.500): 6 S at 2.50 Å
   V (0.667, 0.333, 0.761): 6 S at 2.37–2.44 Å
   S (0.333, 0.667, 0.879): 3 V at 2.37 Å
   S (0.667, 0.333, 0.366): 3 V at 2.44 Å, 3 Mg at 2.50 Å

2) P-6m2, 128.2 Å³ per formula unit, energy above the lowest 338 meV/atom; a = 3.222 Å, c = 14.254 Å
   Mg (0.000, 0.000, 0.500): 2 S at 2.55 Å
   V (0.667, 0.333, 0.781): 6 S at 2.35 Å
   S (0.000, 0.000, 0.679): 3 V at 2.36 Å, 1 Mg at 2.55 Å
   S (0.333, 0.667, 0.882): 3 V at 2.35 Å

3) P3m1, 131.6 Å³ per formula unit, energy above the lowest 178 meV/atom; a = 3.575 Å, c = 11.892 Å
   Mg (0.667, 0.333, 0.714): 4 S at 2.32–2.43 Å
   V (0.333, 0.667, 0.027): 6 S at 2.39–2.49 Å
   V (0.333, 0.667, 0.461): 6 S at 2.34–2.69 Å
   S (0.000, 0.000, 0.606): 3 Mg at 2.43 Å, 3 V at 2.69 Å
   S (0.000, 0.000, 0.127): 3 V at 2.39 Å
   S (0.667, 0.333, 0.909): 1 Mg at 2.32 Å, 3 V at 2.49 Å
   S (0.667, 0.333, 0.369): 3 V at 2.34 Å

4) P-1, 124.9 Å³ per formula unit, energy above the lowest 68 meV/atom; a = 3.506 Å, b = 3.509 Å, c = 11.868 Å, α = 82.1 °, β = 81.8 °, γ = 60.1 °
   Mg (0.000, 0.000, 0.000): 6 S at 2.55 Å
   V (0.089, 0.081, 0.731): 6 S at 2.35–2.58 Å
   S (0.789, 0.779, 0.630): 3 V at 2.35 Å
   S (0.623, 0.627, 0.132): 3 Mg at 2.55 Å, 3 V at 2.58 Å

5) Fd-3m, 132.8 Å³ per formula unit, energy above the lowest 0 meV/atom; a = 10.205 Å; origin choice 2
   Mg (0.625, 0.125, 0.125): 4 S at 2.40 Å
   V (0.250, 0.750, 0.500): 6 S at 2.45 Å
   S (0.239, 0.511, 0.511): 1 Mg at 2.40 Å, 3 V at 2.45 Å

6) C2/m, 112.6 Å³ per formula unit, energy above the lowest 106 meV/atom; a = 5.661 Å, b = 3.269 Å, c = 12.325 Å, β = 99.0 °
   Mg (0.000, 0.000, 0.500): 6 S at 2.50 Å
   V (0.412, 0.500, 0.240): 6 S at 2.38–2.43 Å
   S (0.788, 0.500, 0.366): 3 V at 2.43 Å, 3 Mg at 2.50 Å
   S (0.295, 0.500, 0.879): 3 V at 2.38 Å

7) P-3m1, 123.3 Å³ per formula unit, energy above the lowest 65 meV/atom; a = 3.509 Å, c = 11.564 Å
   Mg (0.000, 0.000, 0.000): 6 S at 2.55 Å
   V (0.000, 0.000, 0.728): 6 S at 2.35–2.58 Å
   S (0.667, 0.333, 0.134): 3 Mg at 2.55 Å, 3 V at 2.58 Å
   S (0.667, 0.333, 0.625): 3 V at 2.35 Å